Crystal structure (computed, ±0.03 eV per atom)

Ca2Se4O11
Space group Cc (No. 9), 68 atoms in the conventional cell
Cell: a = 14.612 Å, b = 6.865 Å, c = 11.781 Å, β = 116.35 °
Ca ×4; neighbours 8 O at 2.35–2.99 Å
Ca ×4; neighbours 7 O at 2.35–2.54 Å
Se ×4; neighbours 3 O at 1.63–1.68 Å
Se ×4; neighbours 3 O at 1.63–1.67 Å
Se ×4; neighbours 3 O at 1.66–1.81 Å
Se ×4; neighbours 3 O at 1.66–1.82 Å
O ×4; neighbours 1 Se at 1.66 Å, 2 Ca at 2.37–2.52 Å
O ×4; neighbours 1 Se at 1.66 Å, 2 Ca at 2.41–2.54 Å
O ×4; neighbours 1 Se at 1.66 Å, 2 Ca at 2.35–2.55 Å
O ×4; neighbours 1 Se at 1.66 Å, 2 Ca at 2.38–2.47 Å
O ×4; neighbours 1 Se at 1.63 Å
O ×4; neighbours 1 Se at 1.63 Å
O ×4; neighbours 1 Se at 1.65 Å, 1 Ca at 2.36 Å
O ×4; neighbours 1 Se at 1.65 Å, 1 Ca at 2.35 Å
O ×4; neighbours 1 Se at 1.68 Å, 2 Ca at 2.39–2.45 Å
O ×4; neighbours 1 Se at 1.67 Å, 2 Ca at 2.40–2.45 Å
O ×4; neighbours 2 Se at 1.81 Å, 1 Ca at 2.99 Å
Volume 264.8 Å³ per formula unit, formation energy −24.29 eV per formula unit

---

Reaction energies between solids at 0 K

3 CaSe + 2 YN ⟶ Ca3N2 + Y2Se3   6.40 ± 0.3 eV
AlI3 + NdCl3 ⟶ AlCl3 + NdI3   0.37 ± 0.06 eV
Li2Se + BeI2 ⟶ 2 LiI + BeSe   -1.21 ± 0.18 eV

---

3 CaSe + 2 LuI3 → 3 CaI2 + Lu2Se3   -179 ± 40 kJ/mol
Na2Se + CdCl2 → 2 NaCl + CdSe   -209 ± 17 kJ/mol
3 Rb2Te + La2O3 → 3 Rb2O + La2Te3   956 ± 40 kJ/mol
3 BeO + Nd2Se3 → 3 BeSe + Nd2O3   480 ± 30 kJ/mol
Y2O3 + Lu2S3 → Y2S3 + Lu2O3   -41 ± 20 kJ/mol
3 CaBr2 + 2 LaF3 → 3 CaF2 + 2 LaBr3   -3 ± 12 kJ/mol